# Relaxed crystal structures (computed, ±5 kJ/mol per atom)

### KBiF6
Space group Ia-3 (No. 206), 64 atoms in the conventional cell
Cell: a = 10.222 Å
K ×8 at 0.7500 0.7500 0.7500
Bi ×8 at 0.5000 0.5000 0.5000
F ×48 at 0.6473 0.4406 0.6102
Volume 133.5 Å³ per formula unit, formation energy -1729 kJ/mol
Same arrangement of atoms: LiAgF6

### LiAlP2
Space group P1 (No. 1), 32 atoms in the conventional cell
Cell: a = 7.356 Å, b = 8.972 Å, c = 9.771 Å, α = 90.77 °, β = 107.35 °, γ = 109.08 °
Li ×1 at 0.2837 0.8969 0.7348
Li ×1 at 0.5981 0.6151 0.7682
Li ×1 at 0.9714 0.7158 0.9543
Li ×1 at 0.0618 0.7283 0.4780
Li ×1 at 0.7883 0.0200 0.2821
Li ×1 at 0.5615 0.4512 0.2903
Li ×1 at 0.1069 0.3770 0.0630
Li ×1 at 0.5847 0.2107 0.4055
Al ×1 at 0.6624 0.7235 0.4709
Al ×1 at 0.4539 0.7035 0.0700
Al ×1 at 0.9795 0.5052 0.6861
Al ×1 at 0.8609 0.0915 0.7421
Al ×1 at 0.4136 0.2584 0.6216
Al ×1 at 0.4697 0.1888 0.9750
Al ×1 at 0.9500 0.5317 0.2245
Al ×1 at 0.1935 0.9553 0.2560
P ×1 at 0.4285 0.4772 0.4952
P ×1 at 0.5424 0.9474 0.9718
P ×1 at 0.9156 0.4179 0.4375
P ×1 at 0.9977 0.0962 0.1100
P ×1 at 0.7558 0.7133 0.2497
P ×1 at 0.7538 0.3082 0.7794
P ×1 at 0.2192 0.2435 0.7815
P ×1 at 0.2328 0.7225 0.1939
P ×1 at 0.9323 0.7460 0.6853
P ×1 at 0.7975 0.9202 0.9149
P ×1 at 0.1224 0.3375 0.3562
P ×1 at 0.3425 0.1897 0.1630
P ×1 at 0.6470 0.9823 0.5040
P ×1 at 0.2885 0.5040 0.8481
P ×1 at 0.3500 0.9971 0.5105
P ×1 at 0.7338 0.4239 0.9766
Volume 72.2 Å³ per formula unit, formation energy -182 kJ/mol

### FeOF
Space group Pm (No. 6), 54 atoms in the conventional cell
Cell: a = 13.830 Å, b = 3.027 Å, c = 13.889 Å, β = 90.18 °
Fe ×1 at 0.9868 0.0000 0.0030
Fe ×1 at 0.9857 0.0000 0.6688
Fe ×1 at 0.9955 0.0000 0.3265
Fe ×1 at 0.8453 0.5000 0.8366
Fe ×1 at 0.8333 0.5000 0.5158
Fe ×1 at 0.8445 0.5000 0.1686
Fe ×1 at 0.6520 0.0000 0.0009
Fe ×1 at 0.6659 0.0000 0.6559
Fe ×1 at 0.6532 0.0000 0.3374
Fe ×1 at 0.5114 0.5000 0.5035
Fe ×1 at 0.5015 0.5000 0.8461
Fe ×1 at 0.5133 0.5000 0.1695
Fe ×1 at 0.3317 0.0000 0.9901
Fe ×1 at 0.3204 0.0000 0.6699
Fe ×1 at 0.3183 0.0000 0.3349
Fe ×1 at 0.1788 0.5000 0.8357
Fe ×1 at 0.1801 0.5000 0.5038
Fe ×1 at 0.1897 0.5000 0.1590
O ×1 at 0.9301 0.5000 0.7294
O ×1 at 0.9342 0.5000 0.0680
O ×1 at 0.8989 0.0000 0.8988
O ×1 at 0.9021 0.0000 0.5599
O ×1 at 0.8998 0.0000 0.2358
O ×1 at 0.7308 0.5000 0.6025
O ×1 at 0.6036 0.5000 0.4025
O ×1 at 0.6017 0.5000 0.0653
O ×1 at 0.5704 0.0000 0.8935
O ×1 at 0.5607 0.0000 0.5691
O ×1 at 0.5666 0.0000 0.2338
O ×1 at 0.4001 0.5000 0.9308
O ×1 at 0.2678 0.5000 0.7316
O ×1 at 0.2648 0.5000 0.3980
O ×1 at 0.2734 0.5000 0.0600
O ×1 at 0.2270 0.0000 0.8975
O ×1 at 0.2304 0.0000 0.5655
O ×1 at 0.2316 0.0000 0.2304
F ×1 at 0.9360 0.5000 0.3979
F ×1 at 0.7615 0.0000 0.7719
F ×1 at 0.7728 0.0000 0.4292
F ×1 at 0.7673 0.0000 0.1033
F ×1 at 0.7357 0.5000 0.9374
F ×1 at 0.7348 0.5000 0.2678
F ×1 at 0.6004 0.5000 0.7321
F ×1 at 0.4383 0.0000 0.7592
F ×1 at 0.4330 0.0000 0.4328
F ×1 at 0.4356 0.0000 0.1051
F ×1 at 0.3963 0.5000 0.5969
F ×1 at 0.3996 0.5000 0.2690
F ×1 at 0.0970 0.0000 0.7649
F ×1 at 0.0942 0.0000 0.4321
F ×1 at 0.1003 0.0000 0.0998
F ×1 at 0.0636 0.5000 0.9341
F ×1 at 0.0656 0.5000 0.5995
F ×1 at 0.0666 0.5000 0.2686
Volume 32.3 Å³ per formula unit, formation energy -605 kJ/mol

### Pr7C3Br10
Space group P-1 (No. 2), 40 atoms in the conventional cell
Cell: a = 9.000 Å, b = 10.869 Å, c = 13.210 Å, α = 86.31 °, β = 72.20 °, γ = 66.47 °
Pr ×2 at 0.5940 0.7825 0.4216
Pr ×2 at 0.9436 0.6170 0.1777
Pr ×2 at 0.6887 0.5475 0.0780
Pr ×2 at 0.0762 0.2394 0.1001
Pr ×2 at 0.2983 0.5887 0.6386
Pr ×2 at 0.6797 0.2915 0.6892
Pr ×2 at 0.4662 0.0627 0.8344
C ×2 at 0.6034 0.7331 0.2331
C ×2 at 0.9802 0.5629 0.9767
C ×2 at 0.6428 0.6078 0.2804
Br ×2 at 0.6699 0.5453 0.5657
Br ×2 at 0.0662 0.3626 0.2982
Br ×2 at 0.9461 0.7472 0.3767
Br ×2 at 0.7158 0.2762 0.1692
Br ×2 at 0.3183 0.5781 0.1214
Br ×2 at 0.5521 0.8078 0.9639
Br ×2 at 0.5219 0.9299 0.6338
Br ×2 at 0.8952 0.8974 0.0957
Br ×2 at 0.1735 0.9777 0.2259
Br ×2 at 0.2240 0.8495 0.5181
Volume 562.7 Å³ per formula unit, formation energy -3285 kJ/mol

---

# Relaxed crystal structures (±0.7 kcal/mol per atom)

### K2Bi2O5
Space group P4/mmm (No. 123), 9 atoms in the conventional cell
Cell: a = 4.273 Å, c = 8.253 Å
K ×1 at 0.0000 0.0000 0.0000; neighbours 8 O at 2.82 Å
K ×1 at 0.0000 0.0000 0.5000; neighbours 12 O at 3.02–3.13 Å
Bi ×2 at 0.5000 0.5000 0.2513; neighbours 5 O at 2.05–2.15 Å
O ×4 at 0.5000 0.0000 0.2231; neighbours 2 Bi at 2.15 Å, 4 K at 2.82–3.13 Å
O ×1 at 0.5000 0.5000 0.5000; neighbours 2 Bi at 2.05 Å, 4 K at 3.02 Å
Volume 150.7 Å³ per formula unit, formation energy -262 kcal/mol

### KBiO3
Space group P1 (No. 1), 90 atoms in the conventional cell
Cell: a = 8.588 Å, b = 8.720 Å, c = 21.430 Å, α = 97.04 °, β = 96.15 °, γ = 110.14 °
K: neighbours 6 to 9 O at 2.50–3.54 Å
Bi: neighbours 6 O at 2.03–2.16 Å
O: neighbours 2 Bi at 2.03–2.16 Å, 1 to 4 K at 2.50–3.54 Å
Volume 82.0 Å³ per formula unit, formation energy -142 kcal/mol

### KBiO3
Space group Pn-3 (No. 201), 60 atoms in the conventional cell, origin choice 2
Cell: a = 9.941 Å
K ×4 at 0.5000 0.5000 0.5000; neighbours 6 O at 2.68 Å
K ×8 at 0.9050 0.9050 0.9050; neighbours 9 O at 2.69–3.45 Å
Bi ×12 at 0.0901 0.2500 0.7500; neighbours 6 O at 2.07–2.11 Å
O ×24 at 0.5373 0.2530 0.9141; neighbours 2 Bi at 2.07–2.11 Å, 3 K at 2.68–3.45 Å
O ×12 at 0.6097 0.2500 0.2500; neighbours 2 Bi at 2.11 Å, 2 K at 2.98 Å
Volume 81.9 Å³ per formula unit, formation energy -145 kcal/mol

### K4Bi2O5
Space group P-1 (No. 2), 22 atoms in the conventional cell
Cell: a = 5.638 Å, b = 9.449 Å, c = 9.716 Å, α = 106.46 °, β = 105.03 °, γ = 106.26 °
K ×2 at 0.3963 0.9909 0.3138; neighbours 5 O at 2.67–2.89 Å
K ×2 at 0.3693 0.6217 0.6330; neighbours 6 O at 2.67–2.87 Å
K ×2 at 0.6047 0.7014 0.0430; neighbours 4 O at 2.62–2.68 Å
K ×2 at 0.8772 0.7857 0.4510; neighbours 6 O at 2.64–3.05 Å
Bi ×2 at 0.8565 0.4575 0.7711; neighbours 3 O at 2.02–2.12 Å
Bi ×2 at 0.1036 0.8807 0.8751; neighbours 4 O at 2.03–2.44 Å
O ×2 at 0.2259 0.4586 0.8012; neighbours 1 Bi at 2.02 Å, 4 K at 2.62–2.67 Å
O ×2 at 0.6490 0.2490 0.5808; neighbours 1 Bi at 2.05 Å, 5 K at 2.69–2.86 Å
O ×2 at 0.1302 0.0046 0.7363; neighbours 1 Bi at 2.03 Å, 5 K at 2.65–3.05 Å
O ×2 at 0.7467 0.8821 0.8916; neighbours 2 Bi at 2.06–2.44 Å, 3 K at 2.64–2.77 Å
O ×2 at 0.1198 0.3729 0.3332; neighbours 2 Bi at 2.12–2.38 Å, 4 K at 2.80–2.90 Å
Volume 221.6 Å³ per formula unit, formation energy -382 kcal/mol

### K3Bi2P3O12
Space group C2/c (No. 15), 80 atoms in the conventional cell
Cell: a = 13.677 Å, b = 13.299 Å, c = 6.759 Å, β = 114.88 °
K ×4 at 0.5000 0.5177 0.2500; neighbours 10 O at 2.68–3.30 Å
K ×4 at 0.5000 0.0000 0.5000; neighbours 6 O at 2.67–2.80 Å
K ×4 at 0.5000 0.7763 0.2500; neighbours 10 O at 2.63–3.46 Å
Bi ×8 at 0.2367 0.8559 0.6686; neighbours 6 O at 2.21–2.57 Å
P ×8 at 0.7592 0.1076 0.8620; neighbours 4 O at 1.52–1.56 Å
P ×4 at 0.5000 0.2571 0.2500; neighbours 4 O at 1.52–1.56 Å
O ×8 at 0.4304 0.8091 0.8232; neighbours 1 P at 1.52 Å, 1 Bi at 2.48 Å, 2 K at 2.67–2.80 Å
O ×8 at 0.1729 0.1624 0.4191; neighbours 1 P at 1.56 Å, 1 Bi at 2.22 Å, 2 K at 2.63–2.89 Å
O ×8 at 0.4334 0.3293 0.0577; neighbours 1 P at 1.56 Å, 1 Bi at 2.21 Å, 3 K at 2.79–3.30 Å
O ×8 at 0.2688 0.8163 0.3291; neighbours 1 P at 1.56 Å, 2 Bi at 2.29–2.57 Å, 1 K at 3.46 Å
O ×8 at 0.8290 0.9759 0.3314; neighbours 1 P at 1.53 Å, 1 Bi at 2.41 Å, 2 K at 2.68–2.81 Å
O ×8 at 0.6570 0.9334 0.3705; neighbours 1 P at 1.52 Å, 3 K at 2.67–2.86 Å
Volume 278.8 Å³ per formula unit, formation energy -1063 kcal/mol

### KBiP4O12
Space group P2_1/c (No. 14), 72 atoms in the conventional cell
Cell: a = 10.411 Å, b = 8.987 Å, c = 12.767 Å, β = 126.24 °
K ×4 at 0.7532 0.9255 0.0477; neighbours 11 O at 2.70–3.52 Å
Bi ×4 at 0.8161 0.2252 0.3155; neighbours 8 O at 2.33–2.50 Å
P ×4 at 0.6944 0.1050 0.5158; neighbours 4 O at 1.48–1.60 Å
P ×4 at 0.5154 0.9785 0.2628; neighbours 4 O at 1.48–1.60 Å
P ×4 at 0.8161 0.6704 0.8559; neighbours 4 O at 1.48–1.59 Å
P ×4 at 0.1176 0.4042 0.7614; neighbours 4 O at 1.48–1.60 Å
O ×4 at 0.3539 0.1508 0.6720; neighbours 2 P at 1.59 Å, 1 K at 3.39 Å
O ×4 at 0.2304 0.2053 0.2502; neighbours 2 P at 1.59 Å, 1 K at 3.18 Å
O ×4 at 0.1375 0.0347 0.6810; neighbours 1 P at 1.49 Å, 1 Bi at 2.38 Å, 1 K at 2.96 Å
O ×4 at 0.9899 0.3137 0.7484; neighbours 1 P at 1.48 Å, 1 Bi at 2.44 Å, 2 K at 3.21–3.27 Å
O ×4 at 0.4674 0.5483 0.1143; neighbours 2 P at 1.60 Å
O ×4 at 0.9304 0.4658 0.3262; neighbours 1 P at 1.48 Å, 1 Bi at 2.43 Å, 1 K at 2.70 Å
O ×4 at 0.9202 0.7638 0.4879; neighbours 1 P at 1.48 Å, 1 Bi at 2.39 Å, 1 K at 2.84 Å
O ×4 at 0.7544 0.5502 0.0915; neighbours 2 P at 1.58 Å, 1 K at 3.42 Å
O ×4 at 0.8057 0.3506 0.9847; neighbours 1 P at 1.49 Å, 1 Bi at 2.33 Å
O ×4 at 0.4428 0.9107 0.7994; neighbours 1 P at 1.49 Å, 1 Bi at 2.50 Å, 1 K at 2.90 Å
O ×4 at 0.6453 0.0890 0.8219; neighbours 1 P at 1.48 Å, 1 Bi at 2.47 Å, 1 K at 2.81 Å
O ×4 at 0.3441 0.7884 0.4178; neighbours 1 P at 1.48 Å, 1 Bi at 2.47 Å, 1 K at 3.52 Å
Volume 240.9 Å³ per formula unit, formation energy -969 kcal/mol

---

# Isostructural K2CuBiR6, R = F, Cl and Br, Fm-3m (No. 225)

compound   a (Å)   formation energy (kcal/mol)
K2CuBiF6   8.804   -534
K2CuBiCl6  10.289  -329
K2CuBiBr6  10.844  -261

---

# Isostructural K3BiR6, R = Cl, Br and I, Fm-3m (No. 225)

- K3BiCl6: a 11.110 Å, volume per formula unit 342.8 Å³, R–Bi distance 2.67 Å, formation energy -388 kcal/mol
- K3BiBr6: a 11.670 Å, volume per formula unit 397.3 Å³, R–Bi distance 2.81 Å, formation energy -317 kcal/mol
- K3BiI6: a 12.521 Å, volume per formula unit 490.8 Å³, R–Bi distance 3.02 Å, formation energy -239 kcal/mol